# Crystal structures (calculated, ±3 kJ/mol per atom)

KMg6SbO8
Space group Pm (No. 6), 16 atoms in the conventional cell
Cell: a = 5.338 Å, b = 4.025 Å, c = 9.635 Å, β = 101.17 °
K ×1 at 0.9151 0.0000 0.9741; neighbours 8 O at 2.49–3.36 Å
Mg ×1 at 0.9482 0.0000 0.4938; neighbours 5 O at 1.97–2.13 Å
Mg ×1 at 0.5781 0.5000 0.4969; neighbours 5 O at 1.98–2.23 Å
Mg ×1 at 0.0399 0.5000 0.7228; neighbours 5 O at 2.01–2.21 Å
Mg ×1 at 0.9937 0.5000 0.2924; neighbours 4 O at 1.96–2.08 Å
Mg ×1 at 0.4904 0.0000 0.6888; neighbours 4 O at 1.95–2.14 Å
Mg ×1 at 0.3630 0.0000 0.2905; neighbours 5 O at 1.94–2.02 Å
Sb ×1 at 0.4724 0.5000 0.0678; neighbours 4 O at 1.88–2.13 Å
O ×1 at 0.1274 0.0000 0.6931; neighbours 4 Mg at 1.95–2.10 Å, 1 K at 3.13 Å
O ×1 at 0.9917 0.0000 0.2877; neighbours 4 Mg at 1.98–2.04 Å, 1 K at 2.97 Å
O ×1 at 0.6272 0.5000 0.7112; neighbours 4 Mg at 2.03–2.18 Å, 2 K at 3.36 Å
O ×1 at 0.3753 0.5000 0.2722; neighbours 4 Mg at 2.02–2.23 Å, 1 Sb at 2.13 Å
O ×1 at 0.1647 0.5000 0.9337; neighbours 1 Sb at 1.88 Å, 1 Mg at 2.01 Å, 2 K at 2.49 Å
O ×1 at 0.9459 0.5000 0.4890; neighbours 5 Mg at 1.96–2.21 Å
O ×1 at 0.4193 0.0000 0.0974; neighbours 1 Mg at 1.94 Å, 2 Sb at 2.06 Å, 2 K at 2.72–3.10 Å
O ×1 at 0.5480 0.0000 0.4886; neighbours 5 Mg at 1.97–2.13 Å
Volume 203.1 Å³ per formula unit, formation energy -3871 kJ/mol

KMg14SbO16
Space group P4mm (No. 99), 32 atoms in the conventional cell
Cell: a = 8.552 Å, c = 4.444 Å
K ×1 at 0.5000 0.5000 0.9952; neighbours 6 O at 2.22–2.35 Å
Mg ×2 at 0.5000 0.0000 0.0004; neighbours 6 O at 1.93–2.25 Å
Mg ×4 at 0.5000 0.7495 0.4950; neighbours 6 O at 2.13–2.24 Å
Mg ×4 at 0.0000 0.7385 0.5082; neighbours 6 O at 2.04–2.31 Å
Mg ×4 at 0.7428 0.7428 0.9965; neighbours 6 O at 2.09–2.24 Å
Sb ×1 at 0.0000 0.0000 0.0290; neighbours 5 O at 1.93–2.19 Å
O ×4 at 0.7743 0.5000 0.9940; neighbours 5 Mg at 1.93–2.24 Å, 1 K at 2.35 Å
O ×4 at 0.7443 0.0000 0.9880; neighbours 5 Mg at 2.09–2.31 Å, 1 Sb at 2.19 Å
O ×4 at 0.7525 0.7525 0.4925; neighbours 6 Mg at 2.12–2.24 Å
O ×1 at 0.5000 0.5000 0.4951; neighbours 4 Mg at 2.13 Å, 2 K at 2.22 Å
O ×2 at 0.5000 0.0000 0.4935; neighbours 6 Mg at 2.04–2.25 Å
O ×1 at 0.0000 0.0000 0.5957; neighbours 1 Sb at 1.93 Å, 4 Mg at 2.27 Å
Volume 325.0 Å³ per formula unit, formation energy -8427 kJ/mol
Same arrangement of atoms: Mg14YAlO16, LiMg14SiO16, Mg14GaHfO16, NaMg14SiO16

K3MgScV2O8
Space group C2/m (No. 12), 30 atoms in the conventional cell
Cell: a = 10.330 Å, b = 5.838 Å, c = 7.960 Å, β = 92.80 °
K ×4 at 0.6999 0.0000 0.2628; neighbours 9 O at 2.51–3.53 Å
K ×2 at 0.5000 0.5000 0.0000; neighbours 8 O at 2.78–3.45 Å
Mg ×2 at 0.5000 0.0000 0.5000; neighbours 4 O at 1.94 Å
Sc ×2 at 0.0000 0.0000 0.5000; neighbours 6 O at 2.11–2.17 Å
V ×4 at 0.6960 0.0000 0.7448; neighbours 4 O at 1.67–1.90 Å
O ×4 at 0.6662 0.0000 0.9489; neighbours 1 V at 1.67 Å, 4 K at 2.51–3.45 Å
O ×8 at 0.5998 0.7693 0.6255; neighbours 1 V at 1.90 Å, 1 Mg at 1.94 Å, 1 Sc at 2.11 Å, 3 K at 2.71–3.53 Å
O ×4 at 0.8595 0.0000 0.6938; neighbours 1 V at 1.76 Å, 1 Sc at 2.17 Å, 3 K at 2.78–3.01 Å
Volume 239.7 Å³ per formula unit, formation energy -3639 kJ/mol

* * *

# Polymorphs of KLiMg14 (±7 meV/atom)

A) Amm2, 387.5 Å³ per formula unit, relative energy 0 meV/atom; a = 10.591 Å, b = 6.387 Å, c = 11.456 Å
   K: 2 Li at 3.19 Å, 10 Mg at 3.27–3.40 Å
   Li: 10 Mg at 3.17–3.36 Å, 2 K at 3.19 Å
   Mg: 8 to 12 Mg at 3.13–3.36 Å, 0 to 2 Li at 3.17–3.36 Å, 0 to 2 K at 3.27–3.40 Å

B) P-6m2, 387.8 Å³ per formula unit, relative energy 6 meV/atom; a = 6.532 Å, c = 10.497 Å
   K: 12 Mg at 3.27–3.36 Å
   Li: 12 Mg at 3.13–3.27 Å
   Mg: 10 to 12 Mg at 3.12–3.35 Å, 0 to 2 K at 3.27–3.36 Å, 0 to 2 Li at 3.13–3.27 Å